# Polymorphs of In2SnPb (computed, from a machine-learned potential, ±0.6 kcal/mol)

A) P4mm, 107.6 Å³ per formula unit, energy above the lowest 0.0 kcal/mol
   In: 8 In at 3.29–3.39 Å, 4 Sn at 3.29 Å
   In: 8 In at 3.29–3.39 Å, 4 Pb at 3.41 Å
   Sn: 4 In at 3.29 Å, 4 Sn at 3.39 Å, 4 Pb at 3.42 Å
   Pb: 4 Pb at 3.39 Å, 4 In at 3.41 Å, 4 Sn at 3.42 Å
B) P1, 109.7 Å³ per formula unit, energy above the lowest 2.7 kcal/mol
   In: 3 Sn at 2.95–3.05 Å, 3 Pb at 3.08–3.53 Å, 2 In at 3.16–3.26 Å
   In: 2 Sn at 3.03–3.38 Å, 3 Pb at 3.07–3.18 Å, 2 In at 3.16–3.26 Å
   Sn: 5 In at 2.95–3.38 Å, 2 Pb at 3.14–3.27 Å
   Pb: 6 In at 3.07–3.53 Å, 2 Sn at 3.14–3.27 Å

* * *

# Polymorphs of In2Te3 (±7 meV/atom)

1) P3m1, 178.5 Å³ per formula unit, relative energy 277 meV/atom; a = 4.419 Å, c = 10.556 Å
   In (0.333, 0.667, 0.974): 4 Te at 2.84–2.89 Å
   In (0.000, 0.000, 0.380): 4 Te at 2.61–2.91 Å
   Te (0.333, 0.667, 0.247): 4 In at 2.89–2.91 Å
   Te (0.000, 0.000, 0.627): 1 In at 2.61 Å
   Te (0.667, 0.333, 0.855): 3 In at 2.84 Å

2) Imm2, 174.3 Å³ per formula unit, relative energy 0 meV/atom; a = 4.334 Å, b = 13.041 Å, c = 6.168 Å
   In (0.000, 0.840, 0.761): 4 Te at 2.72–2.83 Å
   Te (0.500, 0.851, 0.467): 3 In at 2.80–2.83 Å
   Te (0.000, 0.000, 0.044): 2 In at 2.72 Å

3) I4mm, 171.6 Å³ per formula unit, relative energy 384 meV/atom; a = 12.197 Å, c = 6.921 Å
   In (0.500, 0.000, 0.416): 4 Te at 2.81–2.93 Å, 2 In at 3.46 Å
   In (0.182, 0.000, 0.524): 4 Te at 2.86–3.41 Å, 2 In at 3.15 Å
   Te (0.500, 0.500, 0.398): 4 Te at 3.09 Å, 4 In at 3.41 Å
   Te (0.175, 0.825, 0.800): 2 In at 2.86 Å, 1 Te at 3.09 Å
   Te (0.312, 0.000, 0.181): 3 In at 2.81–2.93 Å

4) F-43m, 172.8 Å³ per formula unit, relative energy 46 meV/atom; a = 18.393 Å
   In (0.496, 0.171, 0.671): 4 Te at 2.72–2.83 Å
   In (0.500, 0.000, 0.170): 4 Te at 2.82 Å
   Te (0.601, 0.750, 0.750): 2 In at 2.72 Å
   Te (0.596, 0.904, 0.241): 3 In at 2.82 Å
   Te (0.426, 0.926, 0.426): 3 In at 2.83 Å
   Te (0.406, 0.094, 0.906): 3 In at 2.82 Å
   Te (0.250, 0.250, 0.250): no near neighbours

5) P1, 157.9 Å³ per formula unit, relative energy 37 meV/atom; a = 4.216 Å, b = 4.253 Å, c = 10.303 Å, α = 80.1 °, β = 78.3 °, γ = 61.2 °
   In (0.588, 0.647, 0.202): 5 Te at 2.81–3.02 Å
   In (0.364, 0.421, 0.794): 5 Te at 2.82–3.36 Å
   Te (0.203, 0.256, 0.347): 3 In at 2.81–2.89 Å
   Te (0.758, 0.801, 0.653): 3 In at 2.82–2.88 Å
   Te (0.087, 0.874, 0.003): 4 In at 2.82–3.36 Å

* * *

# Polymorphs of In2Te5 (±1.1 kcal/mol)

a) Cc, 236.6 Å³ per formula unit, relative energy 0.1 kcal/mol; a = 4.307 Å, b = 16.339 Å, c = 13.455 Å, β = 91.4 °
   In: 4 Te at 2.72–2.87 Å
   Te: 0 to 4 Te at 2.85–3.27 Å, 0 to 3 In at 2.72–2.87 Å
b) C2/c, 235.6 Å³ per formula unit, relative energy 0.0 kcal/mol; a = 16.360 Å, b = 4.308 Å, c = 40.714 Å, β = 99.9 °
   In: 4 Te at 2.72–2.87 Å
   Te: 0 to 3 In at 2.72–2.87 Å, 0 to 4 Te at 2.84–3.24 Å

* * *

# Polymorphs of In2W3O12 (±11 kJ/mol)

A) Pbcn, 314.2 Å³ per formula unit, relative energy 2.0 kJ/mol
   In: 6 O at 2.10–2.14 Å
   W: 4 O at 1.77 Å
   O: 1 W at 1.77 Å, 1 In at 2.10–2.14 Å
B) P2_1/c, 304.8 Å³ per formula unit, relative energy 0.0 kJ/mol
   In: 6 O at 2.10–2.15 Å
   W: 4 O at 1.76–1.78 Å
   O: 1 W at 1.76–1.78 Å, 1 In at 2.10–2.15 Å